Tm2Si2O7 polymorphs (calculated, from a machine-learned potential, ±7 kJ/mol)

a) C2/m, 139.0 Å³ per formula unit, energy above the lowest 0.0 kJ/mol
   Tm: 6 O at 2.21–2.28 Å
   Si: 4 O at 1.62 Å
   O: 1 to 2 Si at 1.62 Å, 0 to 2 Tm at 2.21–2.28 Å

b) P-1, 127.3 Å³ per formula unit, energy above the lowest 16.6 kJ/mol
   Tm: 8 to 9 O at 2.17–3.11 Å
   Si: 4 O at 1.59–1.72 Å
   O: 1 to 2 Si at 1.59–1.72 Å, 1 to 3 Tm at 2.17–3.11 Å

---

Tm2Te3 polymorphs (±0.8 kcal/mol)

1) Fddd, 165.8 Å³ per formula unit, relative energy 0.0 kcal/mol
   Tm: 6 Te at 3.03 Å, 8 Tm at 4.26–4.31 Å
   Tm: 6 Te at 3.01–3.03 Å, 7 Tm at 4.26–4.31 Å
   Te: 4 Tm at 3.02 Å
   Te: 4 Tm at 3.01–3.03 Å

2) C2/m, 167.1 Å³ per formula unit, relative energy 9.1 kcal/mol
   Tm: 6 Te at 2.92–3.17 Å, 9 Tm at 4.31–4.65 Å
   Te: 3 Tm at 2.92 Å
   Te: 6 Tm at 3.17 Å

---

Tm2TeO2 polymorphs (±7 meV/atom)

a) P6_3/mmc, 90.1 Å³ per formula unit, relative energy 0 meV/atom; a = 3.837 Å, c = 14.127 Å
   Tm (0.667, 0.333, 0.402): 4 O at 2.23–2.28 Å, 3 Te at 3.09 Å
   Te (0.000, 0.000, 0.750): 6 Tm at 3.09 Å
   O (0.667, 0.333, 0.560): 4 Tm at 2.23–2.28 Å
b) P-3m1, 90.2 Å³ per formula unit, relative energy 11 meV/atom; a = 3.837 Å, c = 7.071 Å
   Tm (0.333, 0.667, 0.304): 4 O at 2.23–2.28 Å, 3 Te at 3.09 Å
   Te (0.000, 0.000, 0.000): 6 Tm at 3.09 Å
   O (0.333, 0.667, 0.620): 4 Tm at 2.23–2.28 Å

---

Tm2TeO6 polymorphs

1) P4_2/mnm, 118.3 Å³ per formula unit, energy above the lowest 64 meV/atom
   Tm: 6 O at 2.20–2.26 Å
   Te: 6 O at 1.92 Å
   O: 1 Te at 1.92 Å, 2 Tm at 2.20–2.26 Å

2) P2_12_12_1, 114.5 Å³ per formula unit, energy above the lowest 0 meV/atom
   Tm: 7 to 8 O at 2.20–3.10 Å
   Te: 6 O at 1.88–1.94 Å
   O: 1 Te at 1.88–1.94 Å, 2 to 3 Tm at 2.20–3.10 Å

3) P321, 118.8 Å³ per formula unit, energy above the lowest 6 meV/atom
   Tm: 6 to 8 O at 2.17–3.17 Å
   Te: 6 O at 1.91 Å
   O: 1 Te at 1.91 Å, 2 to 3 Tm at 2.17–3.17 Å

---

Tm2TiO5 polymorphs (±1.2 kcal/mol)

A) Cmcm, 112.4 Å³ per formula unit, relative energy 16.7 kcal/mol; a = 4.022 Å, b = 10.844 Å, c = 10.312 Å
   Tm (0.500, 0.357, 0.430): 6 O at 2.15–2.34 Å
   Ti (0.500, 0.329, 0.750): 6 O at 1.85–2.09 Å
   O (0.500, 0.449, 0.877): 1 Ti at 1.85 Å, 2 Tm at 2.17–2.23 Å
   O (0.000, 0.290, 0.408): 1 Ti at 2.09 Å, 3 Tm at 2.15–2.31 Å
   O (0.500, 0.224, 0.250): 2 Ti at 2.09 Å, 2 Tm at 2.34 Å

B) Cc, 102.3 Å³ per formula unit, relative energy 15.5 kcal/mol; a = 11.543 Å, b = 5.225 Å, c = 7.472 Å, β = 114.7 °
   Tm (0.360, 0.001, 0.246): 6 O at 2.14–2.49 Å
   Tm (0.138, 0.509, 0.256): 6 O at 2.14–2.47 Å
   Ti (0.001, 0.988, 0.483): 6 O at 1.89–2.27 Å
   O (0.429, 0.821, 0.043): 1 Ti at 1.95 Å, 3 Tm at 2.19–2.47 Å
   O (0.331, 0.642, 0.361): 1 Ti at 1.96 Å, 2 Tm at 2.14 Å
   O (0.170, 0.145, 0.146): 1 Ti at 1.94 Å, 2 Tm at 2.14–2.16 Å
   O (0.073, 0.316, 0.459): 1 Ti at 1.94 Å, 3 Tm at 2.20–2.49 Å
   O (0.499, 0.327, 0.256): 2 Ti at 1.89–2.27 Å, 2 Tm at 2.31 Å

C) Pnma, 103.4 Å³ per formula unit, relative energy 0.0 kcal/mol; a = 10.198 Å, b = 3.640 Å, c = 11.145 Å
   Tm (0.618, 0.750, 0.776): 7 O at 2.24–2.33 Å
   Tm (0.636, 0.750, 0.444): 7 O at 2.27–2.32 Å
   Ti (0.671, 0.750, 0.118): 5 O at 1.77–1.93 Å
   O (0.505, 0.250, 0.394): 4 Tm at 2.28–2.32 Å
   O (0.502, 0.750, 0.153): 1 Ti at 1.77 Å, 2 Tm at 2.33 Å
   O (0.725, 0.750, 0.955): 1 Ti at 1.90 Å, 3 Tm at 2.27–2.31 Å
   O (0.735, 0.250, 0.115): 2 Ti at 1.93 Å, 2 Tm at 2.32 Å
   O (0.747, 0.250, 0.771): 1 Ti at 1.90 Å, 3 Tm at 2.24–2.27 Å

D) Pnma, 99.4 Å³ per formula unit, relative energy 3.5 kcal/mol; a = 7.345 Å, b = 3.563 Å, c = 15.200 Å
   Tm (0.126, 0.250, 0.579): 8 O at 2.22–3.07 Å
   Tm (0.145, 0.250, 0.241): 6 O at 2.17–2.28 Å
   Ti (0.125, 0.250, 0.923): 6 O at 1.83–2.39 Å
   O (0.092, 0.750, 0.673): 4 Tm at 2.17–2.30 Å
   O (0.096, 0.750, 0.961): 3 Ti at 1.89–2.39 Å, 1 Tm at 2.72 Å
   O (0.100, 0.750, 0.150): 1 Ti at 1.99 Å, 3 Tm at 2.28 Å
   O (0.147, 0.750, 0.492): 1 Ti at 1.98 Å, 3 Tm at 2.22–2.28 Å
   O (0.261, 0.250, 0.823): 1 Ti at 1.83 Å, 3 Tm at 2.28–3.07 Å

---

Tm2Zn17 polymorphs (±3 kcal/mol)

A) P6_3/mmc, 297.6 Å³ per formula unit, relative energy 0.1 kcal/mol; a = 8.891 Å, c = 8.695 Å
   Tm (0.000, 0.000, 0.250): 18 Zn at 3.10–3.43 Å, 2 Tm at 4.35 Å
   Tm (0.333, 0.667, 0.750): 20 Zn at 3.04–3.36 Å
   Zn (0.333, 0.667, 0.400): 13 Zn at 2.61–2.97 Å, 1 Tm at 3.04 Å
   Zn (0.500, 0.500, 0.500): 10 Zn at 2.58–2.71 Å, 2 Tm at 3.36 Å
   Zn (0.329, 0.365, 0.250): 10 Zn at 2.58–2.97 Å, 2 Tm at 3.10–3.15 Å
   Zn (0.162, 0.838, 0.521): 9 Zn at 2.52–2.84 Å, 3 Tm at 3.19–3.43 Å
B) R-3m, 297.6 Å³ per formula unit, relative energy 0.0 kcal/mol; a = 8.889 Å, c = 13.047 Å
   Tm (0.667, 0.333, 0.998): 19 Zn at 3.06–3.42 Å, 1 Tm at 4.31 Å
   Zn (0.505, 0.010, 0.848): 9 Zn at 2.52–2.84 Å, 3 Tm at 3.17–3.42 Å
   Zn (0.667, 0.333, 0.434): 13 Zn at 2.62–2.96 Å, 1 Tm at 3.06 Å
   Zn (0.500, 0.000, 0.500): 10 Zn at 2.56–2.71 Å, 2 Tm at 3.38 Å
   Zn (0.701, 0.000, 0.000): 10 Zn at 2.56–2.96 Å, 2 Tm at 3.13 Å